# Crystal structures of GdPO4 (computed, machine-learned potential, ±4 kJ/mol)

A) P2_1/c, 69.0 Å³ per formula unit, energy above the lowest 2.8 kJ/mol; a = 6.306 Å, b = 6.820 Å, c = 7.954 Å, β = 126.2 °
   Gd (0.315, 0.345, 0.719): 10 O at 2.36–3.18 Å
   P (0.811, 0.339, 0.698): 4 O at 1.53–1.54 Å
   O (0.092, 0.289, 0.879): 1 P at 1.53 Å, 2 Gd at 2.37–2.43 Å
   O (0.840, 0.398, 0.526): 1 P at 1.53 Å, 3 Gd at 2.36–3.18 Å
   O (0.686, 0.003, 0.250): 1 P at 1.53 Å, 2 Gd at 2.39–2.43 Å
   O (0.618, 0.336, 0.116): 1 P at 1.54 Å, 3 Gd at 2.45–2.77 Å
B) I4_1/amd, 73.4 Å³ per formula unit, energy above the lowest 0.0 kJ/mol; a = 6.951 Å, c = 6.078 Å; origin choice 2
   Gd (0.500, 0.250, 0.625): 8 O at 2.34–2.41 Å
   P (0.500, 0.750, 0.875): 4 O at 1.54 Å
   O (0.327, 0.750, 0.032): 1 P at 1.54 Å, 2 Gd at 2.34–2.41 Å


# Crystal structures of GdPdCu4 (±0.9 kcal/mol)

a) R3m, 90.6 Å³ per formula unit, relative energy 4.2 kcal/mol
   Gd: 3 Pd at 2.90 Å, 13 Cu at 2.98–3.11 Å
   Cu: 7 Cu at 2.46–3.24 Å, 2 Pd at 2.55–2.60 Å, 3 Gd at 2.98 Å
   Cu: 9 Cu at 2.83–3.24 Å, 3 Pd at 2.95 Å, 4 Gd at 3.05–3.11 Å
   Pd: 9 Cu at 2.55–2.95 Å, 3 Gd at 2.90 Å

b) F-43m, 87.5 Å³ per formula unit, relative energy 0.0 kcal/mol
   Gd: 12 Cu at 2.92 Å, 4 Pd at 3.05 Å
   Cu: 6 Cu at 2.47–2.51 Å, 3 Pd at 2.92 Å, 3 Gd at 2.92 Å
   Pd: 12 Cu at 2.92 Å, 4 Gd at 3.05 Å


# Crystal structures of GdPtSb (±1.9 kJ/mol)

1) F-43m, 72.8 Å³ per formula unit, energy above the lowest 165.9 kJ/mol; a = 6.627 Å
   Gd (0.000, 0.000, 0.500): 4 Sb at 2.87 Å, 6 Pt at 3.31 Å, 12 Gd at 4.69 Å
   Sb (0.750, 0.750, 0.250): 4 Gd at 2.87 Å, 4 Pt at 2.87 Å
   Pt (0.000, 0.500, 0.500): 4 Sb at 2.87 Å, 6 Gd at 3.31 Å

2) F-43m, 70.7 Å³ per formula unit, energy above the lowest 0.0 kJ/mol; a = 6.563 Å
   Gd (0.000, 0.000, 0.000): 4 Pt at 2.84 Å, 6 Sb at 3.28 Å, 12 Gd at 4.64 Å
   Sb (0.000, 0.500, 0.000): 4 Pt at 2.84 Å, 6 Gd at 3.28 Å
   Pt (0.750, 0.750, 0.750): 4 Gd at 2.84 Å, 4 Sb at 2.84 Å


# Crystal structures of GdSI (±7 meV/atom)

A) Pmmn, 103.8 Å³ per formula unit, relative energy 0 meV/atom
   Gd: 4 S at 2.73–2.76 Å, 2 I at 3.05 Å
   S: 4 Gd at 2.73–2.76 Å
   I: 2 Gd at 3.05 Å

B) P1, 103.2 Å³ per formula unit, relative energy 146 meV/atom
   Gd: 3 to 5 S at 2.59–2.93 Å, 2 to 4 I at 3.05–3.57 Å
   S: 3 to 4 Gd at 2.59–2.93 Å
   I: 2 to 4 Gd at 3.05–3.57 Å